## SrCa3 polymorphs (calculated, ±7 meV/atom)

a) P6_3/mmc, 183.2 Å³ per formula unit, energy above the lowest 2 meV/atom
   Sr: 12 Ca at 4.01–4.04 Å
   Ca: 8 Ca at 3.95–4.07 Å, 4 Sr at 4.01–4.04 Å
b) Pm-3m, 182.4 Å³ per formula unit, energy above the lowest 0 meV/atom
   Sr: 12 Ca at 4.01 Å
   Ca: 8 Ca at 4.01 Å, 4 Sr at 4.01 Å
c) I4/mmm, 182.4 Å³ per formula unit, energy above the lowest 0 meV/atom
   Sr: 12 Ca at 4.00–4.02 Å
   Ca: 8 Ca at 4.00–4.02 Å, 4 Sr at 4.00 Å
   Ca: 8 Ca at 4.00 Å, 4 Sr at 4.02 Å


## Sr2Ca6Mn8O23 polymorphs (±6 kcal/mol)

A) P1, 424.4 Å³ per formula unit, relative energy 0.0 kcal/mol
   Sr: 8 to 12 O at 2.36–3.27 Å
   Ca: 9 to 12 O at 2.27–3.15 Å
   Mn: 4 to 6 O at 1.80–2.06 Å
   O: 2 Mn at 1.80–2.06 Å, 1 to 4 Ca at 2.27–3.15 Å, 0 to 3 Sr at 2.36–3.27 Å
B) Pm, 422.4 Å³ per formula unit, relative energy 3.2 kcal/mol
   Sr: 11 O at 2.46–2.93 Å
   Ca: 11 to 12 O at 2.38–3.09 Å
   Mn: 5 to 6 O at 1.75–1.95 Å
   O: 2 Mn at 1.75–1.95 Å, 2 to 4 Ca at 2.38–3.09 Å, 0 to 2 Sr at 2.46–2.93 Å


## Sr3Ca5Mn8O24 polymorphs

1) P4/mmm, 421.3 Å³ per formula unit, energy above the lowest 23.9 kcal/mol; a = 7.498 Å, c = 7.494 Å
   Sr: 12 O at 2.65–2.69 Å
   Ca: 12 O at 2.61–2.66 Å
   Mn: 6 O at 1.86–1.89 Å
   O: 2 Mn at 1.86–1.89 Å, 1 to 4 Ca at 2.61–2.66 Å, 0 to 3 Sr at 2.65–2.69 Å
2) P-1, 420.8 Å³ per formula unit, energy above the lowest 0.0 kcal/mol; a = 10.582 Å, b = 10.621 Å, c = 14.974 Å, α = 90.0 °, β = 90.0 °, γ = 89.9 °
   Sr: 12 O at 2.41–3.05 Å
   Ca: 12 O at 2.32–3.15 Å
   Mn: 6 O at 1.87–1.93 Å
   O: 2 Mn at 1.87–1.93 Å, 1 to 4 Ca at 2.32–3.15 Å, 0 to 3 Sr at 2.41–3.05 Å